# Relaxed crystal structures (calculated, machine-learned potential, ±0.03 eV per atom)

FeTiO4
Space group C222 (No. 21), 24 atoms in the conventional cell
Cell: a = 5.324 Å, b = 9.264 Å, c = 5.331 Å
Ti ×4 at 0.2500 0.2500 0.7454; neighbours 6 O at 1.90–1.97 Å
Fe ×2 at 0.0000 0.5000 0.0000; neighbours 6 O at 1.86 Å
Fe ×2 at 0.5000 0.5000 0.5000; neighbours 6 O at 1.95–1.97 Å
O ×8 at 0.2555 0.0373 0.7582; neighbours 2 Fe at 1.86–1.97 Å, 1 Ti at 1.97 Å
O ×4 at 0.5000 0.2018 0.0000; neighbours 1 Fe at 1.87 Å, 2 Ti at 1.95 Å
O ×4 at 0.0000 0.2101 0.5000; neighbours 2 Ti at 1.90 Å, 1 Fe at 1.95 Å
Volume 65.7 Å³ per formula unit, formation energy -13.22 eV per formula unit

LiV2P3O12
Space group P1 (No. 1), 72 atoms in the conventional cell
Cell: a = 8.251 Å, b = 8.474 Å, c = 11.789 Å, α = 89.82 °, β = 89.46 °, γ = 89.91 °
Li: neighbours 4 to 5 O at 1.90–2.39 Å
V: neighbours 6 O at 1.77–2.03 Å
P: neighbours 4 O at 1.50–1.58 Å
O: neighbours 1 P at 1.50–1.58 Å, 1 V at 1.77–2.03 Å, 0 to 1 Li at 1.90–2.39 Å
Volume 206.1 Å³ per formula unit, formation energy -45.05 eV per formula unit

CaV6O11F
Space group P1 (No. 1), 19 atoms in the conventional cell
Cell: a = 4.437 Å, b = 4.745 Å, c = 10.380 Å, α = 89.95 °, β = 80.75 °, γ = 87.40 °
Ca ×1 at 0.1640 0.4463 0.8164; neighbours 6 O at 2.28–2.92 Å, 2 F at 2.35–2.41 Å
V ×1 at 0.0881 0.9423 0.0609; neighbours 5 O at 1.74–2.07 Å, 3 V at 2.76–2.81 Å
V ×1 at 0.9589 0.8962 0.3312; neighbours 6 O at 1.88–2.13 Å, 2 V at 2.78–2.83 Å
V ×1 at 0.9351 0.9952 0.6018; neighbours 4 O at 1.76–1.86 Å, 1 F at 2.43 Å, 1 V at 2.83 Å
V ×1 at 0.5453 0.4373 0.1675; neighbours 6 O at 1.86–2.14 Å, 1 V at 2.84 Å
V ×1 at 0.6574 0.9351 0.8971; neighbours 5 O at 1.91–2.25 Å, 1 F at 1.99 Å, 2 V at 2.76–2.81 Å
V ×1 at 0.4033 0.3965 0.4437; neighbours 5 O at 1.68–1.96 Å, 1 V at 2.84 Å
O ×1 at 0.2181 0.7017 0.1776; neighbours 3 V at 1.81–2.01 Å
O ×1 at 0.1406 0.7376 0.4803; neighbours 3 V at 1.86–1.99 Å
O ×1 at 0.1702 0.9392 0.8793; neighbours 3 V at 1.86–2.25 Å, 2 Ca at 2.43–2.49 Å
O ×1 at 0.4293 0.1907 0.0315; neighbours 3 V at 1.95–1.98 Å, 1 Ca at 2.92 Å
O ×1 at 0.2813 0.2184 0.3232; neighbours 3 V at 1.68–2.14 Å
O ×1 at 0.2003 0.2581 0.6117; neighbours 2 V at 1.77–1.96 Å, 1 Ca at 2.28 Å
O ×1 at 0.7780 0.6605 0.0159; neighbours 3 V at 1.91–2.07 Å, 1 Ca at 2.64 Å
O ×1 at 0.6725 0.6185 0.3275; neighbours 3 V at 1.88–2.04 Å
O ×1 at 0.7665 0.7695 0.7253; neighbours 2 V at 1.76–1.93 Å, 1 Ca at 2.58 Å
O ×1 at 0.8573 0.1393 0.1827; neighbours 3 V at 1.74–2.02 Å
O ×1 at 0.7249 0.1351 0.4760; neighbours 3 V at 1.83–2.00 Å
F ×1 at 0.6756 0.2771 0.7860; neighbours 2 V at 1.99–2.43 Å, 2 Ca at 2.35–2.41 Å
Volume 215.4 Å³ per formula unit, formation energy -48.58 eV per formula unit

CuAuO2
Space group R-3m (No. 166), 12 atoms in the conventional cell
Cell: a = 2.966 Å, c = 18.068 Å
Cu ×3 at 0.3333 0.6667 0.1667; neighbours 6 O at 1.99 Å
Au ×3 at 0.6667 0.3333 0.3333; neighbours 2 O at 2.00 Å
O ×6 at 0.6667 0.3333 0.2229; neighbours 3 Cu at 1.99 Å, 1 Au at 2.00 Å
Volume 45.9 Å³ per formula unit, formation energy -1.49 eV per formula unit
Same arrangement of atoms: CoPdO2

Cs2NaBiBr6
Space group Fm-3m (No. 225), 40 atoms in the conventional cell
Cell: a = 11.290 Å
Cs ×8 at 0.2500 0.7500 0.7500; neighbours 12 Br at 3.99 Å
Na ×4 at 0.0000 0.0000 0.0000; neighbours 6 Br at 2.83 Å
Bi ×4 at 0.0000 0.0000 0.5000; neighbours 6 Br at 2.82 Å
Br ×24 at 0.7494 0.0000 0.0000; neighbours 1 Bi at 2.82 Å, 1 Na at 2.83 Å, 4 Cs at 3.99 Å
Volume 359.8 Å³ per formula unit, formation energy -15.10 eV per formula unit
Same arrangement of atoms: K2CuAsF6, Cs2YInCl6, Cs2LiTaBr6, LiTl2ScCl6

Li6V3P8O29
Space group P1 (No. 1), 92 atoms in the conventional cell
Cell: a = 9.579 Å, b = 9.633 Å, c = 13.888 Å, α = 91.18 °, β = 90.23 °, γ = 119.49 °
Li: neighbours 3 to 4 O at 1.82–2.36 Å
V: neighbours 6 O at 1.73–2.03 Å
P: neighbours 4 O at 1.46–1.61 Å
O: neighbours 1 to 2 P at 1.46–1.61 Å, 0 to 2 Li at 1.82–2.36 Å, 0 to 1 V at 1.73–2.03 Å
Volume 557.6 Å³ per formula unit, formation energy -116.55 eV per formula unit

* * *

Ba4InBiO6
Space group Pmm2 (No. 25), 12 atoms in the conventional cell
Cell: a = 4.356 Å, b = 4.454 Å, c = 12.949 Å
Ba ×1 at 0.0000 0.0000 0.3650; neighbours 6 O at 2.57–3.12 Å
Ba ×1 at 0.5000 0.5000 0.8725; neighbours 5 O at 2.56–2.95 Å
Ba ×1 at 0.5000 0.5000 0.1385; neighbours 6 O at 2.69–2.84 Å
Ba ×1 at 0.0000 0.0000 0.6505; neighbours 8 O at 2.70–3.13 Å
In ×1 at 0.0000 0.0000 0.9590; neighbours 4 O at 2.28–2.32 Å
Bi ×1 at 0.5000 0.5000 0.5101; neighbours 5 O at 2.13–2.23 Å
O ×1 at 0.5000 0.0000 0.0217; neighbours 2 In at 2.32 Å, 4 Ba at 2.69–2.95 Å
O ×1 at 0.0000 0.5000 0.5333; neighbours 2 Bi at 2.20 Å, 4 Ba at 2.70–3.12 Å
O ×1 at 0.0000 0.5000 0.9982; neighbours 2 In at 2.28 Å, 4 Ba at 2.72–2.84 Å
O ×1 at 0.5000 0.0000 0.5114; neighbours 2 Bi at 2.23 Å, 4 Ba at 2.83–2.89 Å
O ×1 at 0.5000 0.5000 0.6744; neighbours 1 Bi at 2.13 Å, 5 Ba at 2.56–3.13 Å
O ×1 at 0.0000 0.5000 0.2654; neighbours 4 Ba at 2.57–2.73 Å
Volume 251.3 Å³ per formula unit, formation energy −26.08 eV per formula unit

Cu2FeBO5
Space group P2_1/c (No. 14), 36 atoms in the conventional cell
Cell: a = 3.050 Å, b = 12.043 Å, c = 9.457 Å, β = 96.02 °
Fe ×4 at 0.9400 0.6187 0.2677; neighbours 6 O at 2.00–2.06 Å
Cu ×2 at 0.5000 0.5000 0.5000; neighbours 6 O at 1.98–2.37 Å
Cu ×4 at 0.5576 0.2794 0.9887; neighbours 5 O at 1.92–2.46 Å
Cu ×2 at 0.0000 0.5000 0.0000; neighbours 4 O at 1.95 Å
B ×4 at 0.0464 0.3666 0.2639; neighbours 3 O at 1.37 Å
O ×4 at 0.5967 0.4134 0.8704; neighbours 2 Cu at 1.95–1.97 Å, 2 Fe at 2.02–2.06 Å
O ×4 at 0.4794 0.6457 0.4025; neighbours 2 Cu at 1.92–1.98 Å, 2 Fe at 2.00–2.02 Å
O ×4 at 0.9705 0.3685 0.1185; neighbours 1 B at 1.37 Å, 2 Cu at 1.95–1.98 Å
O ×4 at 0.1243 0.2335 0.8305; neighbours 1 B at 1.37 Å, 2 Cu at 1.97–2.46 Å, 1 Fe at 2.01 Å
O ×4 at 0.0391 0.4620 0.3434; neighbours 1 B at 1.38 Å, 2 Cu at 1.99–2.37 Å, 1 Fe at 2.03 Å
Volume 86.4 Å³ per formula unit, formation energy −14.43 eV per formula unit